Crystal structure (calculated, machine-learned potential, ±0.03 eV/atom)

### Na5VO4
Space group Pbca (No. 61), 80 atoms in the conventional cell
Cell: a = 5.937 Å, b = 17.947 Å, c = 10.456 Å
Na ×8 at 0.4170 0.0645 0.9371; neighbours 4 O at 2.21–2.67 Å
Na ×8 at 0.8946 0.7478 0.9205; neighbours 4 O at 2.35–2.43 Å
Na ×8 at 0.5915 0.4972 0.8329; neighbours 4 O at 2.29–2.52 Å
Na ×8 at 0.3904 0.6715 0.8254; neighbours 4 O at 2.28–2.50 Å
Na ×8 at 0.9250 0.3588 0.8017; neighbours 6 O at 2.31–2.98 Å
V ×8 at 0.3296 0.3769 0.9608; neighbours 4 O at 1.88–1.92 Å
O ×8 at 0.6463 0.3785 0.9524; neighbours 1 V at 1.88 Å, 6 Na at 2.23–2.98 Å
O ×8 at 0.2370 0.2877 0.8739; neighbours 1 V at 1.92 Å, 5 Na at 2.28–2.50 Å
O ×8 at 0.1967 0.4547 0.8653; neighbours 1 V at 1.89 Å, 6 Na at 2.21–2.80 Å
O ×8 at 0.7401 0.1247 0.8635; neighbours 1 V at 1.91 Å, 5 Na at 2.28–2.52 Å
Volume 139.3 Å³ per formula unit, formation energy -1.769 eV/atom